# Relaxed crystal structure (calculated, ±0.05 eV/atom)

### GaAs
Space group P1 (No. 1), 100 atoms in the conventional cell
Cell: a = 12.358 Å, b = 13.537 Å, c = 13.604 Å, α = 86.64 °, β = 88.51 °, γ = 82.44 °
Ga: neighbours 1 to 5 As at 2.40–3.01 Å, 0 to 4 Ga at 2.39–2.89 Å
As: neighbours 0 to 3 As at 2.39–2.55 Å, 0 to 4 Ga at 2.40–3.01 Å
Volume 45.0 Å³ per formula unit, formation energy 0.008 eV/atom

* * *

# Relaxed crystal structure (±3 kJ/mol per atom)

Ba10Cu15Er5O34
Space group P-1 (No. 2), 64 atoms in the conventional cell
Cell: a = 8.523 Å, b = 8.639 Å, c = 12.262 Å, α = 73.49 °, β = 81.72 °, γ = 88.97 °
Ba ×2 at 0.9634 0.9265 0.1835
Ba ×2 at 0.7540 0.5266 0.1908
Ba ×2 at 0.5646 0.1258 0.1838
Ba ×2 at 0.3622 0.7274 0.1833
Ba ×2 at 0.1695 0.3206 0.1910
Er ×2 at 0.0992 0.1990 0.5022
Er ×2 at 0.2999 0.6007 0.4983
Er ×1 at 0.5000 0.0000 0.5000
Cu ×2 at 0.8289 0.1575 0.3582
Cu ×2 at 0.0278 0.5559 0.3579
Cu ×2 at 0.2290 0.9568 0.3570
Cu ×2 at 0.4281 0.3559 0.3599
Cu ×2 at 0.6283 0.7577 0.3571
Cu ×2 at 0.8932 0.2837 0.0001
Cu ×2 at 0.3020 0.1056 0.0000
Cu ×1 at 0.5000 0.5000 0.0000
O ×2 at 0.8776 0.2513 0.1538
O ×2 at 0.0609 0.6254 0.1536
O ×2 at 0.2714 0.0380 0.1603
O ×2 at 0.4680 0.4361 0.1594
O ×2 at 0.6648 0.8340 0.1603
O ×2 at 0.0243 0.0476 0.3804
O ×2 at 0.2238 0.4475 0.3806
O ×2 at 0.4238 0.8475 0.3810
O ×2 at 0.6240 0.2480 0.3804
O ×2 at 0.8237 0.6482 0.3803
O ×2 at 0.9236 0.3468 0.3827
O ×2 at 0.1244 0.7486 0.3761
O ×2 at 0.3236 0.1480 0.3809
O ×2 at 0.5244 0.5477 0.3796
O ×2 at 0.7246 0.9501 0.3774
O ×2 at 0.7952 0.0881 0.9999
O ×2 at 0.6048 0.6901 0.0001
Volume 856.4 Å³ per formula unit, formation energy -13141 kJ/mol